## Crystal structure (calculated, ±3 kJ/mol per atom)

Rb3Cu3Bi8Se15
Space group C2/c (No. 15), 116 atoms in the conventional cell
Cell: a = 12.556 Å, b = 14.158 Å, c = 18.702 Å, β = 102.70 °
Rb ×8 at 0.6647 0.2192 0.7488; neighbours 8 Se at 3.30–3.90 Å
Rb ×4 at 0.5000 0.7214 0.7500; neighbours 9 Se at 3.36–4.43 Å
Cu ×8 at 0.6722 0.9466 0.7652; neighbours 4 Se at 2.43–2.67 Å
Cu ×4 at 0.5000 0.4589 0.7500; neighbours 4 Se at 2.41–2.54 Å
Bi ×8 at 0.5835 0.2421 0.0010; neighbours 6 Se at 2.85–3.03 Å
Bi ×8 at 0.2141 0.0170 0.3995; neighbours 6 Se at 2.74–3.21 Å
Bi ×8 at 0.5523 0.0288 0.4033; neighbours 6 Se at 2.85–3.07 Å
Bi ×8 at 0.8804 0.0418 0.4111; neighbours 6 Se at 2.75–3.24 Å
Se ×8 at 0.7067 0.8371 0.8679; neighbours 1 Cu at 2.43 Å, 2 Bi at 2.75–2.89 Å, 2 Rb at 3.42 Å
Se ×8 at 0.3695 0.8485 0.8598; neighbours 1 Cu at 2.67 Å, 3 Bi at 2.85–2.94 Å, 2 Rb at 3.41–3.45 Å
Se ×8 at 0.5375 0.3494 0.8605; neighbours 1 Cu at 2.54 Å, 3 Bi at 2.82–2.98 Å, 2 Rb at 3.43 Å
Se ×4 at 0.5000 0.0341 0.7500; neighbours 2 Cu at 2.45 Å, 2 Bi at 2.94 Å, 3 Rb at 3.34–4.43 Å
Se ×8 at 0.1711 0.0380 0.7554; neighbours 2 Cu at 2.41–2.46 Å, 2 Bi at 2.74–3.24 Å, 2 Rb at 3.30–3.36 Å
Se ×8 at 0.7304 0.1227 0.9446; neighbours 5 Bi at 2.87–3.21 Å, 1 Rb at 3.82 Å
Se ×8 at 0.4061 0.1140 0.9490; neighbours 4 Bi at 2.87–3.02 Å, 1 Rb at 3.90 Å
Se ×8 at 0.5643 0.6155 0.9488; neighbours 4 Bi at 2.76–3.17 Å, 1 Rb at 3.93 Å
Volume 810.8 Å³ per formula unit, formation energy -1381 kJ/mol